## Crystal structures (computed, from a machine-learned potential, ±0.7 kcal/mol per atom)

### Li3CoMnO5
Space group P1 (No. 1), 20 atoms in the conventional cell
Cell: a = 2.827 Å, b = 4.978 Å, c = 12.469 Å, α = 78.81 °, β = 84.69 °, γ = 74.85 °
Li ×1 at 0.6231 0.0080 0.7847; neighbours 6 O at 1.92–2.24 Å
Li ×1 at 0.2044 0.0272 0.5854; neighbours 6 O at 1.98–2.35 Å
Li ×1 at 0.7886 0.9763 0.4105; neighbours 6 O at 2.00–2.25 Å
Li ×1 at 0.3904 0.9789 0.2146; neighbours 6 O at 1.91–2.37 Å
Li ×1 at 0.0042 0.0030 0.0057; neighbours 6 O at 1.97–2.24 Å
Li ×1 at 0.4911 0.5047 0.5009; neighbours 6 O at 1.98–2.13 Å
Mn ×1 at 0.3204 0.5008 0.8961; neighbours 6 O at 1.87–1.95 Å
Mn ×1 at 0.6968 0.4968 0.1045; neighbours 6 O at 1.86–2.15 Å
Co ×1 at 0.8988 0.5147 0.6936; neighbours 6 O at 1.80–2.05 Å
Co ×1 at 0.0881 0.4850 0.3075; neighbours 6 O at 1.78–2.07 Å
O ×1 at 0.9403 0.2840 0.8495; neighbours 2 Mn at 1.90 Å, 1 Co at 2.05 Å, 3 Li at 2.13–2.24 Å
O ×1 at 0.5167 0.2935 0.6554; neighbours 2 Co at 1.88 Å, 4 Li at 1.92–2.26 Å
O ×1 at 0.1454 0.2535 0.4363; neighbours 1 Co at 1.78 Å, 5 Li at 1.98–2.13 Å
O ×1 at 0.7170 0.2719 0.2479; neighbours 1 Mn at 1.91 Å, 2 Co at 1.95–1.98 Å, 3 Li at 2.04–2.25 Å
O ×1 at 0.3818 0.2702 0.0395; neighbours 3 Mn at 1.92–2.15 Å, 3 Li at 1.97–2.37 Å
O ×1 at 0.2725 0.7252 0.7568; neighbours 1 Mn at 1.87 Å, 2 Co at 1.97 Å, 3 Li at 2.02–2.35 Å
O ×1 at 0.8435 0.7499 0.5640; neighbours 1 Co at 1.80 Å, 5 Li at 1.99–2.10 Å
O ×1 at 0.4692 0.7048 0.3468; neighbours 2 Co at 1.88 Å, 4 Li at 1.91–2.22 Å
O ×1 at 0.0145 0.7319 0.1531; neighbours 2 Mn at 1.86–2.08 Å, 3 Li at 2.05–2.10 Å, 1 Co at 2.07 Å
O ×1 at 0.6931 0.7198 0.9471; neighbours 3 Mn at 1.92–2.06 Å, 3 Li at 2.11–2.24 Å
Volume 83.0 Å³ per formula unit, formation energy -434 kcal/mol

### MgV4O8
Space group Pm (No. 6), 13 atoms in the conventional cell
Cell: a = 5.056 Å, b = 2.971 Å, c = 9.028 Å, β = 90.62 °
Mg ×1 at 0.9404 0.5000 0.4356; neighbours 6 O at 1.92–2.26 Å
V ×1 at 0.4458 0.0000 0.3592; neighbours 6 O at 1.97–2.05 Å
V ×1 at 0.5484 0.5000 0.6593; neighbours 6 O at 1.95–2.11 Å
V ×1 at 0.9417 0.5000 0.1292; neighbours 6 O at 1.78–2.07 Å
V ×1 at 0.0586 0.0000 0.8634; neighbours 6 O at 1.81–2.03 Å
O ×1 at 0.7238 0.0000 0.5257; neighbours 2 Mg at 2.02 Å, 3 V at 2.05–2.11 Å
O ×1 at 0.3086 0.5000 0.4882; neighbours 1 Mg at 1.92 Å, 3 V at 1.95–2.02 Å
O ×1 at 0.1981 0.5000 0.9961; neighbours 3 V at 1.78–2.03 Å
O ×1 at 0.7979 0.0000 0.0197; neighbours 3 V at 1.92–1.94 Å
O ×1 at 0.0903 0.0000 0.2670; neighbours 3 V at 1.97–2.07 Å, 2 Mg at 2.26 Å
O ×1 at 0.8820 0.5000 0.7687; neighbours 3 V at 1.93–1.95 Å
O ×1 at 0.3598 0.0000 0.7564; neighbours 3 V at 1.81–1.98 Å
O ×1 at 0.6490 0.5000 0.2671; neighbours 3 V at 1.94–1.99 Å, 1 Mg at 2.11 Å
Volume 135.6 Å³ per formula unit, formation energy -766 kcal/mol

### K3ReC4N4O2
Space group P-1 (No. 2), 14 atoms in the conventional cell
Cell: a = 5.410 Å, b = 6.748 Å, c = 7.590 Å, α = 96.73 °, β = 106.30 °, γ = 103.97 °
K ×1 at 0.5000 0.0000 0.5000; neighbours 6 N at 2.81–3.41 Å
K ×2 at 0.7473 0.5203 0.2198; neighbours 2 O at 2.68–2.97 Å, 5 N at 2.80–3.12 Å
Re ×1 at 0.0000 0.0000 0.0000; neighbours 2 O at 1.78 Å, 4 C at 2.12–2.14 Å
C ×2 at 0.9800 0.1294 0.2650; neighbours 1 N at 1.17 Å, 1 Re at 2.14 Å
C ×2 at 0.2003 0.7886 0.1167; neighbours 1 N at 1.17 Å, 1 Re at 2.12 Å
N ×2 at 0.9758 0.2109 0.4084; neighbours 1 C at 1.17 Å, 4 K at 2.93–3.41 Å
N ×2 at 0.3018 0.6712 0.1878; neighbours 1 C at 1.17 Å, 4 K at 2.80–3.12 Å
O ×2 at 0.6884 0.8054 0.9515; neighbours 1 Re at 1.78 Å, 2 K at 2.68–2.97 Å
Volume 253.0 Å³ per formula unit, formation energy -191 kcal/mol

### MgCr4O8
Space group C2 (No. 5), 26 atoms in the conventional cell
Cell: a = 8.127 Å, b = 8.108 Å, c = 5.804 Å, β = 133.47 °
Mg ×2 at 0.5000 0.1258 0.5000; neighbours 4 O at 1.95 Å
Cr ×4 at 0.9946 0.0081 0.2517; neighbours 6 O at 1.81–2.00 Å
Cr ×4 at 0.2498 0.7483 0.2463; neighbours 6 O at 1.97–1.98 Å
O ×4 at 0.2221 0.9920 0.2209; neighbours 1 Mg at 1.97 Å, 3 Cr at 1.98–2.00 Å
O ×4 at 0.5044 0.2648 0.7790; neighbours 1 Mg at 1.95 Å, 3 Cr at 1.97 Å
O ×4 at 0.9872 0.2310 0.7121; neighbours 3 Cr at 1.81–1.98 Å
O ×4 at 0.2139 0.0053 0.7146; neighbours 3 Cr at 1.83–1.98 Å
Volume 138.8 Å³ per formula unit, formation energy -674 kcal/mol


## Crystal structures (±0.03 eV per atom)

### Li9Co7O16
Space group C2/m (No. 12), 64 atoms in the conventional cell
Cell: a = 9.705 Å, b = 11.191 Å, c = 4.917 Å, β = 109.26 °
Li ×4 at 0.0000 0.6170 0.5000
Li ×4 at 0.2439 0.5000 0.4925
Li ×4 at 0.0000 0.8740 0.5000
Li ×4 at 0.7500 0.2500 0.5000
Li ×2 at 0.0000 0.5000 0.0000
Co ×4 at 0.0000 0.7461 0.0000
Co ×8 at 0.2488 0.6244 0.9997
Co ×2 at 0.0000 0.0000 0.0000
O ×8 at 0.8742 0.6340 0.7758
O ×4 at 0.1384 0.5000 0.7705
O ×8 at 0.8821 0.8742 0.7843
O ×8 at 0.1289 0.7490 0.7803
O ×4 at 0.6299 0.5000 0.7795
Volume 252.1 Å³ per formula unit, formation energy -55.88 eV per formula unit

---

### CoSn3P4O16
Space group Pm (No. 6), 24 atoms in the conventional cell
Cell: a = 4.959 Å, b = 5.985 Å, c = 10.015 Å, β = 90.49 °
Co ×1 at 0.0911 0.5000 0.2742
Sn ×1 at 0.4135 0.5000 0.7844
Sn ×1 at 0.5893 0.0000 0.2173
Sn ×1 at 0.9150 0.0000 0.7130
P ×1 at 0.1610 0.0000 0.3950
P ×1 at 0.3985 0.0000 0.9251
P ×1 at 0.6193 0.5000 0.0887
P ×1 at 0.8200 0.5000 0.5897
O ×1 at 0.2206 0.0000 0.5399
O ×2 at 0.3012 0.8005 0.3211
O ×1 at 0.0940 0.5000 0.6620
O ×1 at 0.3217 0.5000 0.1096
O ×2 at 0.2656 0.7947 0.8544
O ×1 at 0.3129 0.0000 0.0715
O ×1 at 0.6834 0.5000 0.9377
O ×2 at 0.7659 0.2975 0.1579
O ×1 at 0.6986 0.0000 0.9160
O ×1 at 0.8551 0.0000 0.3670
O ×2 at 0.6432 0.3066 0.6499
O ×1 at 0.8538 0.5000 0.4424
Volume 297.2 Å³ per formula unit, formation energy -51.18 eV per formula unit